# Crystal structures (calculated, machine-learned potential, ±0.05 eV per atom)

Cu2AlO4
Space group Fd-3m (No. 227), 56 atoms in the conventional cell, origin choice 2
Cell: a = 8.121 Å
Al ×8 at 0.1250 0.6250 0.6250
Cu ×16 at 0.2500 0.2500 0.5000
O ×32 at 0.9976 0.7524 0.4976
Volume 67.0 Å³ per formula unit, formation energy -10.74 eV per formula unit
Same arrangement of atoms: MgCe2S4, MgGa2O4, LiCu2O4, MgSc2O4

---

Zr2TcPt
Space group Fm-3m (No. 225), 16 atoms in the conventional cell
Cell: a = 6.571 Å
Zr ×8 at 0.2500 0.7500 0.7500
Tc ×4 at 0.0000 0.5000 0.5000
Pt ×4 at 0.5000 0.5000 0.5000
Volume 70.9 Å³ per formula unit, formation energy -2.82 eV per formula unit
Same arrangement of atoms: Ta2MoFe, Lu2OsCu, KNa2Sb, CoIrAl2

---

Mg6AlTiO8
Space group Amm2 (No. 38), 32 atoms in the conventional cell
Cell: a = 8.404 Å, b = 6.227 Å, c = 5.904 Å
Mg ×2 at 0.5000 0.0000 0.0041
Mg ×2 at 0.5000 0.0000 0.5066
Mg ×8 at 0.2526 0.7529 0.2540
Ti ×2 at 0.0000 0.0000 0.5486
Al ×2 at 0.0000 0.0000 0.9888
O ×4 at 0.2575 0.0000 0.0055
O ×4 at 0.2524 0.0000 0.5058
O ×4 at 0.0000 0.2961 0.6989
O ×4 at 0.5000 0.7502 0.2557
Volume 154.5 Å³ per formula unit, formation energy -44.87 eV per formula unit

---

TiOs2
Space group P6_3/mmc (No. 194), 12 atoms in the conventional cell
Cell: a = 5.096 Å, c = 8.286 Å
Ti ×4 at 0.6667 0.3333 0.9309
Os ×2 at 0.0000 0.0000 0.0000
Os ×6 at 0.1732 0.3464 0.7500
Volume 46.6 Å³ per formula unit, formation energy -0.43 eV per formula unit
Same arrangement of atoms: KNa2, WRe2, SmMn2, YMn2

---

Ba6MgIr6O18
Space group P1 (No. 1), 31 atoms in the conventional cell
Cell: a = 5.586 Å, b = 5.714 Å, c = 14.832 Å, α = 93.46 °, β = 90.14 °, γ = 119.26 °
Ba ×1 at 0.0063 0.9994 0.2460
Ba ×1 at 0.0419 0.0696 0.7424
Ba ×1 at 0.6567 0.3019 0.1070
Ba ×1 at 0.6816 0.3481 0.4051
Ba ×1 at 0.2836 0.5579 0.9542
Ba ×1 at 0.3728 0.7277 0.5720
Mg ×1 at 0.4016 0.7866 0.7965
Ir ×1 at 0.9741 0.9373 0.9963
Ir ×1 at 0.0316 0.0459 0.4983
Ir ×1 at 0.6641 0.3163 0.8424
Ir ×1 at 0.7122 0.4073 0.6531
Ir ×1 at 0.3353 0.6583 0.1612
Ir ×1 at 0.3446 0.6750 0.3449
O ×1 at 0.9031 0.7783 0.5977
O ×1 at 0.7566 0.0248 0.8960
O ×1 at 0.1570 0.3072 0.4000
O ×1 at 0.1754 0.8418 0.0875
O ×1 at 0.2797 0.0268 0.8964
O ×1 at 0.4010 0.2784 0.5588
O ×1 at 0.6777 0.8406 0.0872
O ×1 at 0.6742 0.8194 0.4310
O ×1 at 0.8936 0.2717 0.5610
O ×1 at 0.7793 0.5475 0.9563
O ×1 at 0.1659 0.8276 0.4295
O ×1 at 0.1524 0.2954 0.0847
O ×1 at 0.0363 0.5192 0.2507
O ×1 at 0.0043 0.5303 0.7618
O ×1 at 0.4927 0.9706 0.2575
O ×1 at 0.4948 0.5182 0.2511
O ×1 at 0.5426 0.0726 0.7215
O ×1 at 0.5424 0.5317 0.7600
Volume 412.0 Å³ per formula unit, formation energy -54.70 eV per formula unit

---

NiPr2PtO6
Space group P2_1/c (No. 14), 20 atoms in the conventional cell
Cell: a = 5.429 Å, b = 5.707 Å, c = 9.465 Å, β = 125.04 °
Pr ×4 at 0.7340 0.4350 0.2504
Ni ×2 at 0.0000 0.0000 0.5000
Pt ×2 at 0.5000 0.0000 0.0000
O ×4 at 0.8477 0.0300 0.2494
O ×4 at 0.3597 0.7024 0.0506
O ×4 at 0.2466 0.1968 0.0496
Volume 120.1 Å³ per formula unit, formation energy -24.06 eV per formula unit


# Crystal structure (±0.7 kcal/mol per atom)

### Li4Ga3Si3BrO12
Space group P-43n (No. 218), 46 atoms in the conventional cell
Cell: a = 8.519 Å
Li ×8 at 0.8219 0.8219 0.1781; neighbours 3 O at 1.98 Å, 1 Br at 2.63 Å
Ga ×6 at 0.5000 0.2500 0.0000; neighbours 4 O at 1.82 Å
Si ×6 at 0.5000 0.0000 0.7500; neighbours 4 O at 1.63 Å
Br ×2 at 0.5000 0.5000 0.5000; neighbours 4 Li at 2.63 Å
O ×24 at 0.4031 0.1274 0.1462; neighbours 1 Si at 1.63 Å, 1 Ga at 1.82 Å, 1 Li at 1.98 Å
Volume 309.1 Å³ per formula unit, formation energy -1418 kcal/mol
Same arrangement of atoms: Li4Al3Ge3IO12, Be3Mn4Ge3SeO12, Na4Ga3Si3ClO12, Li4Be3As3BrO12